Crystal structures (calculated, ±5 kJ/mol per atom)

Tb2Sb5
Space group P2_1/m (No. 11), 28 atoms in the conventional cell
Cell: a = 13.076 Å, b = 4.145 Å, c = 14.604 Å, β = 102.54 °
Tb ×2; neighbours 9 Sb at 3.10–3.28 Å, 4 Tb at 3.99–4.14 Å
Tb ×2; neighbours 10 Sb at 3.15–3.87 Å, 3 Tb at 4.14–4.33 Å
Tb ×2; neighbours 9 Sb at 3.14–3.29 Å, 5 Tb at 4.03–4.33 Å
Tb ×2; neighbours 9 Sb at 3.09–3.31 Å, 4 Tb at 3.99–4.14 Å
Sb ×2; neighbours 3 Sb at 2.84–2.99 Å, 3 Tb at 3.16–3.37 Å
Sb ×2; neighbours 4 Sb at 2.99–3.11 Å, 4 Tb at 3.16–3.25 Å
Sb ×2; neighbours 2 Sb at 3.11 Å, 5 Tb at 3.15–3.33 Å
Sb ×2; neighbours 2 Sb at 2.90 Å, 3 Tb at 3.26–3.31 Å
Sb ×2; neighbours 4 Sb at 2.94–3.14 Å, 3 Tb at 3.27–3.32 Å
Sb ×2; neighbours 4 Sb at 2.94–3.03 Å, 4 Tb at 3.14–3.28 Å
Sb ×2; neighbours 4 Sb at 2.94–3.14 Å, 4 Tb at 3.16–3.29 Å
Sb ×2; neighbours 4 Sb at 2.90–3.16 Å, 4 Tb at 3.09–3.28 Å
Sb ×2; neighbours 6 Tb at 3.10–3.14 Å
Sb ×2; neighbours 3 Sb at 2.84–2.94 Å, 1 Tb at 3.87 Å
Volume 193.2 Å³ per formula unit, formation energy -536 kJ/mol

K3Ga2P3O12
Space group Pna2_1 (No. 33), 80 atoms in the conventional cell
Cell: a = 8.628 Å, b = 16.982 Å, c = 8.371 Å
K ×4; neighbours 8 O at 2.65–3.19 Å
K ×4; neighbours 8 O at 2.64–3.39 Å
K ×4; neighbours 5 O at 2.63–3.17 Å
Ga ×4; neighbours 4 O at 1.81–1.83 Å
Ga ×4; neighbours 4 O at 1.81–1.82 Å
P ×4; neighbours 4 O at 1.49–1.55 Å
P ×4; neighbours 4 O at 1.49–1.55 Å
P ×4; neighbours 4 O at 1.50–1.59 Å
O ×4; neighbours 1 P at 1.50 Å, 3 K at 2.63–2.95 Å
O ×4; neighbours 1 P at 1.59 Å, 1 Ga at 1.81 Å, 1 K at 2.72 Å
O ×4; neighbours 1 P at 1.51 Å, 3 K at 2.65–2.93 Å
O ×4; neighbours 1 P at 1.57 Å, 1 Ga at 1.81 Å, 1 K at 2.80 Å
O ×4; neighbours 1 P at 1.55 Å, 1 Ga at 1.82 Å, 1 K at 3.17 Å
O ×4; neighbours 1 P at 1.55 Å, 1 Ga at 1.82 Å, 1 K at 3.39 Å
O ×4; neighbours 1 P at 1.55 Å, 1 Ga at 1.83 Å, 1 K at 2.94 Å
O ×4; neighbours 1 P at 1.55 Å, 1 Ga at 1.82 Å, 2 K at 2.79–3.19 Å
O ×4; neighbours 1 P at 1.49 Å, 3 K at 2.64–3.06 Å
O ×4; neighbours 1 P at 1.55 Å, 1 Ga at 1.82 Å, 1 K at 2.77 Å
O ×4; neighbours 1 P at 1.55 Å, 1 Ga at 1.81 Å, 1 K at 2.90 Å
O ×4; neighbours 1 P at 1.49 Å, 3 K at 2.71–2.82 Å
Volume 306.6 Å³ per formula unit, formation energy -4899 kJ/mol

* * *

Crystal structure (±6 kJ/mol per atom)

### ThIrSi
Space group Imma (No. 74), 12 atoms in the conventional cell
Cell: a = 4.012 Å, b = 4.128 Å, c = 14.896 Å
Th ×4 at 0.0000 0.2500 0.1218; neighbours 6 Ir at 3.06–3.28 Å, 6 Si at 3.16–3.25 Å, 8 Th at 4.01–4.32 Å
Si ×4 at 0.5000 0.7500 0.2093; neighbours 1 Ir at 2.33 Å, 2 Si at 2.34 Å, 6 Th at 3.16–3.25 Å
Ir ×4 at 0.5000 0.7500 0.0526; neighbours 1 Si at 2.33 Å, 2 Ir at 2.59 Å, 6 Th at 3.06–3.28 Å
Volume 61.7 Å³ per formula unit, formation energy -238 kJ/mol